Crystal structures (calculated, ±0.03 eV per atom)

VP5O15
Space group P2_1/m (No. 11), 42 atoms in the conventional cell
Cell: a = 5.076 Å, b = 13.444 Å, c = 8.642 Å, β = 102.35 °
V ×2 at 0.0000 0.0000 0.0000
P ×4 at 0.4992 0.8594 0.0173
P ×4 at 0.8359 0.9265 0.3180
P ×2 at 0.0283 0.2500 0.4911
O ×2 at 0.5572 0.7500 0.9691
O ×4 at 0.6089 0.8609 0.2013
O ×4 at 0.7201 0.9922 0.4168
O ×2 at 0.8337 0.2500 0.3328
O ×4 at 0.6627 0.9271 0.9376
O ×4 at 0.7978 0.3766 0.0182
O ×4 at 0.0044 0.9700 0.2053
O ×4 at 0.0250 0.8392 0.4015
O ×2 at 0.7000 0.7500 0.5483
Volume 288.0 Å³ per formula unit, formation energy -46.09 eV per formula unit

VP2O8
Space group P2_1/c (No. 14), 44 atoms in the conventional cell
Cell: a = 7.655 Å, b = 9.641 Å, c = 8.186 Å, β = 105.75 °
V ×4 at 0.2475 0.4082 0.2513
P ×4 at 0.4081 0.3851 0.6807
P ×4 at 0.1034 0.1095 0.3235
O ×4 at 0.2652 0.0425 0.2635
O ×4 at 0.0957 0.2370 0.7735
O ×4 at 0.5866 0.4595 0.7651
O ×4 at 0.1465 0.4104 0.0111
O ×4 at 0.3476 0.4121 0.4948
O ×4 at 0.9323 0.4608 0.7235
O ×4 at 0.4231 0.2352 0.7335
O ×4 at 0.2442 0.7451 0.5011
Volume 145.4 Å³ per formula unit, formation energy -21.97 eV per formula unit

VPO5
Space group C2/m (No. 12), 28 atoms in the conventional cell
Cell: a = 8.603 Å, b = 6.192 Å, c = 6.204 Å, β = 104.81 °
V ×4 at 0.1805 0.0000 0.7193
P ×4 at 0.2456 0.0000 0.2516
O ×4 at 0.3678 0.0000 0.7696
O ×4 at 0.1192 0.0000 0.3894
O ×8 at 0.3539 0.8014 0.3047
O ×4 at 0.8471 0.0000 0.9946
Volume 79.9 Å³ per formula unit, formation energy -16.90 eV per formula unit

VP2O7
Space group P-1 (No. 2), 40 atoms in the conventional cell
Cell: a = 6.232 Å, b = 9.363 Å, c = 10.054 Å, α = 65.82 °, β = 86.39 °, γ = 74.43 °
V ×2 at 0.3767 0.9890 0.7700
V ×2 at 0.2777 0.6025 0.7604
P ×2 at 0.0649 0.3106 0.7668
P ×2 at 0.6980 0.3177 0.9567
P ×2 at 0.1043 0.0719 0.2917
P ×2 at 0.5882 0.1760 0.4676
O ×2 at 0.8093 0.0441 0.5433
O ×2 at 0.0633 0.7554 0.0856
O ×2 at 0.9429 0.3453 0.6347
O ×2 at 0.5742 0.1866 0.3109
O ×2 at 0.8557 0.5552 0.2199
O ×2 at 0.2817 0.1592 0.8100
O ×2 at 0.2642 0.6046 0.9411
O ×2 at 0.0659 0.9897 0.7519
O ×2 at 0.3656 0.6586 0.5692
O ×2 at 0.3986 0.1347 0.5600
O ×2 at 0.3101 0.0586 0.2036
O ×2 at 0.5683 0.4447 0.8206
O ×2 at 0.0114 0.2389 0.2914
O ×2 at 0.5973 0.1781 0.0385
Volume 128.7 Å³ per formula unit, formation energy -23.87 eV per formula unit